# Relaxed crystal structure (computed, machine-learned potential, ±5 kJ/mol per atom)

### La6Ni6P17
Space group I-43m (No. 217), 58 atoms in the conventional cell
Cell: a = 10.151 Å
La ×12; neighbours 9 P at 2.94–3.23 Å, 4 Ni at 3.32 Å, 5 La at 4.16–4.27 Å
Ni ×12; neighbours 4 P at 2.21 Å, 4 La at 3.32 Å
P ×2; neighbours 6 La at 2.94 Å
P ×8; neighbours 3 P at 2.22 Å, 3 La at 3.17 Å
P ×24; neighbours 2 Ni at 2.21 Å, 1 P at 2.22 Å, 3 La at 3.11–3.23 Å
Volume 523.1 Å³ per formula unit, formation energy -2796 kJ/mol
Same arrangement of atoms: Ce6Pd6P17, La6Pd6P17, Ce6Ni6P17